# Ternary sulfides from Er2S3 and sulfides of the lanthanides (calculated, ±0.11 eV)

element  reaction                  reaction energy per formula unit formed (eV)
La       La2S3 + Er2S3 = 2 LaErS3  −0.17
Ce       Ce2S3 + Er2S3 = 2 CeErS3  −0.12
Pr       Pr2S3 + Er2S3 = 2 PrErS3  −0.08

* * *

# Solid-state reactions, energies at 0 K

Na2S + 2 MnS → Na2Mn2S3   -30 ± 15 kJ/mol
Gd2S3 + Sm2S3 → 2 SmGdS3   -3 ± 20 kJ/mol